## Crystal structure (computed, ±0.05 eV/atom)

### Ba3AlAs3
Space group Cmce (No. 64), 56 atoms in the conventional cell
Cell: a = 19.812 Å, b = 6.834 Å, c = 13.246 Å
Ba ×8 at 0.5000 0.6710 0.8475; neighbours 6 As at 3.28–3.71 Å, 2 Al at 3.44 Å, 9 Ba at 4.27–5.11 Å
Ba ×16 at 0.3243 0.8129 0.6302; neighbours 1 Al at 3.30 Å, 6 As at 3.32–3.59 Å, 10 Ba at 4.27–5.11 Å
Al ×8 at 0.4168 0.5000 0.5000; neighbours 4 As at 2.51 Å, 4 Ba at 3.30–3.44 Å
As ×8 at 0.0000 0.2028 0.5968; neighbours 2 Al at 2.51 Å, 6 Ba at 3.28–3.71 Å
As ×16 at 0.1569 0.8078 0.6181; neighbours 1 Al at 2.51 Å, 6 Ba at 3.28–3.48 Å
Volume 224.2 Å³ per formula unit, formation energy -1.256 eV/atom